Relaxed crystal structures (computed, from a machine-learned potential, ±3 kJ/mol per atom)

Li2BaNiO3
Space group P2_1/c (No. 14), 56 atoms in the conventional cell
Cell: a = 5.339 Å, b = 13.434 Å, c = 11.158 Å, β = 109.56 °
Ba ×4 at 0.7806 0.9040 0.0557; neighbours 7 O at 2.58–3.08 Å
Ba ×4 at 0.4448 0.7055 0.1727; neighbours 8 O at 2.59–3.41 Å
Li ×4 at 0.7728 0.1692 0.1008; neighbours 4 O at 1.94–2.10 Å
Li ×4 at 0.2747 0.4925 0.0196; neighbours 4 O at 1.91–2.09 Å
Li ×4 at 0.7513 0.3588 0.1201; neighbours 4 O at 1.94–2.24 Å
Li ×4 at 0.0014 0.5588 0.1767; neighbours 3 O at 1.89–1.92 Å
Ni ×4 at 0.1756 0.3104 0.0843; neighbours 3 O at 1.82–1.85 Å
Ni ×4 at 0.4286 0.9744 0.2175; neighbours 3 O at 1.82–1.85 Å
O ×4 at 0.0536 0.6031 0.0229; neighbours 1 Ni at 1.82 Å, 4 Li at 1.91–2.24 Å, 1 Ba at 2.59 Å
O ×4 at 0.4710 0.2610 0.0576; neighbours 1 Ni at 1.83 Å, 2 Li at 1.94–1.96 Å, 3 Ba at 2.68–2.98 Å
O ×4 at 0.0495 0.2654 0.2105; neighbours 1 Ni at 1.85 Å, 2 Li at 2.01–2.04 Å, 3 Ba at 2.70–3.41 Å
O ×4 at 0.2764 0.8946 0.0778; neighbours 1 Ni at 1.84 Å, 1 Li at 2.10 Å, 4 Ba at 2.58–3.06 Å
O ×4 at 0.6607 0.5002 0.1420; neighbours 1 Ni at 1.82 Å, 4 Li at 1.90–2.06 Å, 1 Ba at 3.05 Å
O ×4 at 0.6763 0.0568 0.1854; neighbours 1 Ni at 1.85 Å, 2 Li at 1.89–1.94 Å, 3 Ba at 2.68–3.01 Å
Volume 94.3 Å³ per formula unit, formation energy -1335 kJ/mol

---

LiBa2Ni2O6
Space group P-1 (No. 2), 11 atoms in the conventional cell
Cell: a = 5.002 Å, b = 5.377 Å, c = 5.807 Å, α = 111.16 °, β = 101.57 °, γ = 95.47 °
Ba ×2 at 0.2993 0.2879 0.1150; neighbours 10 O at 2.66–3.60 Å
Li ×1 at 0.0000 0.5000 0.5000; neighbours 4 O at 1.91–2.09 Å
Ni ×1 at 0.0000 0.0000 0.5000; neighbours 6 O at 1.87–1.91 Å
Ni ×1 at 0.5000 0.0000 0.5000; neighbours 6 O at 1.87–2.19 Å
O ×2 at 0.8229 0.1666 0.7636; neighbours 2 Ni at 1.87–1.91 Å, 4 Ba at 2.66–3.60 Å
O ×2 at 0.2314 0.8480 0.6925; neighbours 2 Ni at 1.89–2.19 Å, 1 Li at 1.91 Å, 3 Ba at 2.66–3.20 Å
O ×2 at 0.2987 0.2864 0.6041; neighbours 2 Ni at 1.87–1.90 Å, 1 Li at 2.09 Å, 3 Ba at 2.66–2.96 Å
Volume 140.3 Å³ per formula unit, formation energy -2047 kJ/mol

---

LiBaO3
Space group Pm-3m (No. 221), 5 atoms in the conventional cell
Cell: a = 4.011 Å
Ba ×1 at 0.0000 0.0000 0.0000; neighbours 12 O at 2.84 Å
Li ×1 at 0.5000 0.5000 0.5000; neighbours 6 O at 2.01 Å
O ×3 at 0.5000 0.5000 0.0000; neighbours 2 Li at 2.01 Å, 4 Ba at 2.84 Å
Volume 64.5 Å³ per formula unit, formation energy -647 kJ/mol
Same arrangement of atoms: NaTiO3, BiMoO3, BeCeO3, ErTaO3

---

LiBa3Os2O9
Space group P6_3/mmc (No. 194), 30 atoms in the conventional cell
Cell: a = 5.774 Å, c = 14.041 Å
Ba ×2 at 0.0000 0.0000 0.7500; neighbours 12 O at 2.89 Å
Ba ×4 at 0.6667 0.3333 0.4130; neighbours 12 O at 2.88–2.91 Å
Li ×2 at 0.0000 0.0000 0.5000; neighbours 6 O at 2.13 Å
Os ×4 at 0.6667 0.3333 0.6582; neighbours 6 O at 1.87–2.04 Å, 1 Os at 2.58 Å
O ×6 at 0.9822 0.4911 0.7500; neighbours 2 Os at 2.04 Å, 4 Ba at 2.88 Å
O ×12 at 0.3506 0.1753 0.9133; neighbours 1 Os at 1.87 Å, 1 Li at 2.13 Å, 4 Ba at 2.89–2.91 Å
Volume 202.7 Å³ per formula unit, formation energy -3130 kJ/mol
Same arrangement of atoms: Ba3DyRu2O9, Ba3FeRu2O9, Ba3ZnRu2O9, Ba3InIr2O9

---

### Li3Ba2P7O21
Space group P2_1/c (No. 14), 132 atoms in the conventional cell
Cell: a = 11.509 Å, b = 8.534 Å, c = 17.925 Å, β = 104.53 °
Ba ×4 at 0.4747 0.9416 0.8166
Ba ×4 at 0.0420 0.5611 0.1966
Li ×4 at 0.5193 0.8490 0.4660
Li ×4 at 0.9996 0.3684 0.4532
Li ×4 at 0.3745 0.7325 0.1554
P ×4 at 0.7490 0.4335 0.2523
P ×4 at 0.8806 0.6582 0.3599
P ×4 at 0.7064 0.5981 0.8871
P ×4 at 0.8488 0.3795 0.9997
P ×4 at 0.2175 0.3900 0.3858
P ×4 at 0.6692 0.1382 0.0091
P ×4 at 0.3869 0.3571 0.8648
O ×4 at 0.1795 0.1768 0.6316
O ×4 at 0.1375 0.8498 0.2426
O ×4 at 0.3646 0.6522 0.7478
O ×4 at 0.7513 0.9891 0.0366
O ×4 at 0.3830 0.2166 0.6039
O ×4 at 0.9519 0.6870 0.3033
O ×4 at 0.5596 0.7178 0.1943
O ×4 at 0.4240 0.6557 0.4470
O ×4 at 0.6279 0.3710 0.4239
O ×4 at 0.8979 0.6897 0.6173
O ×4 at 0.7618 0.5586 0.3203
O ×4 at 0.6704 0.0282 0.3284
O ×4 at 0.2726 0.4585 0.8233
O ×4 at 0.0638 0.4123 0.5640
O ×4 at 0.7597 0.5248 0.9695
O ×4 at 0.0549 0.9347 0.4357
O ×4 at 0.7662 0.9828 0.1810
O ×4 at 0.1247 0.7041 0.0671
O ×4 at 0.2393 0.7231 0.9636
O ×4 at 0.6728 0.7680 0.0912
O ×4 at 0.5320 0.9467 0.5724
Volume 426.1 Å³ per formula unit, formation energy -8724 kJ/mol

### LiBa2VP2O9
Space group Cc (No. 9), 60 atoms in the conventional cell
Cell: a = 18.157 Å, b = 5.161 Å, c = 9.590 Å, β = 109.99 °
Ba ×4 at 0.7031 0.0204 0.5848
Ba ×4 at 0.8787 0.5203 0.4192
Li ×4 at 0.5609 0.9817 0.7143
V ×4 at 0.5322 0.4602 0.9997
P ×4 at 0.9016 0.0399 0.6702
P ×4 at 0.6553 0.5155 0.3221
O ×4 at 0.5873 0.3568 0.6936
O ×4 at 0.6597 0.2237 0.2949
O ×4 at 0.7297 0.3364 0.8347
O ×4 at 0.5327 0.1147 0.0128
O ×4 at 0.9273 0.0038 0.5335
O ×4 at 0.9746 0.8809 0.3044
O ×4 at 0.8624 0.7931 0.6953
O ×4 at 0.8419 0.7390 0.1366
O ×4 at 0.6395 0.5435 0.4697
Volume 211.1 Å³ per formula unit, formation energy -4232 kJ/mol